Relaxed crystal structures (computed, ±0.05 eV per atom)

Nb4C3
Space group R-3m (No. 166), 21 atoms in the conventional cell
Cell: a = 3.137 Å, c = 30.388 Å
Nb ×6 at 0.0000 0.0000 0.6230; neighbours 6 C at 2.22–2.25 Å, 12 Nb at 3.06–3.21 Å
Nb ×6 at 0.3333 0.6667 0.5420; neighbours 3 C at 2.16 Å, 12 Nb at 3.06–3.14 Å
C ×6 at 0.3333 0.6667 0.4191; neighbours 6 Nb at 2.16–2.22 Å
C ×3 at 0.6667 0.3333 0.3333; neighbours 6 Nb at 2.25 Å
Volume 86.3 Å³ per formula unit, formation energy -4.54 eV per formula unit
Same arrangement of atoms: Th4C3

Zn3Fe2Si3O12
Space group Ia-3d (No. 230), 160 atoms in the conventional cell
Cell: a = 11.639 Å
Zn ×24 at 0.1250 0.0000 0.2500; neighbours 8 O at 2.24–2.34 Å
Fe ×16 at 0.2500 0.7500 0.7500; neighbours 6 O at 1.98 Å
Si ×24 at 0.2500 0.6250 0.5000; neighbours 4 O at 1.64 Å
O ×96 at 0.3425 0.0343 0.5543; neighbours 1 Si at 1.64 Å, 1 Fe at 1.98 Å, 2 Zn at 2.24–2.34 Å
Volume 197.1 Å³ per formula unit, formation energy -46.51 eV per formula unit
Same arrangement of atoms: Li3Y3Te2O12, Na3Fe2As3O12, Ca3Cr2Ge3O12, Li3Cr2As3O12

Rb3YCl6
Space group C2/c (No. 15), 80 atoms in the conventional cell
Cell: a = 25.477 Å, b = 7.829 Å, c = 12.605 Å, β = 99.43 °
Rb ×8 at 0.9484 0.2465 0.5644; neighbours 10 Cl at 3.36–4.15 Å
Rb ×8 at 0.6620 0.6837 0.3024; neighbours 8 Cl at 3.21–3.65 Å
Rb ×8 at 0.6541 0.1823 0.1455; neighbours 8 Cl at 3.16–3.59 Å
Y ×4 at 0.5000 0.7040 0.2500; neighbours 6 Cl at 2.60–2.64 Å
Y ×4 at 0.7500 0.2500 0.5000; neighbours 6 Cl at 2.61–2.64 Å
Cl ×8 at 0.6703 0.9526 0.9212; neighbours 1 Y at 2.64 Å, 4 Rb at 3.21–3.59 Å
Cl ×8 at 0.9389 0.4315 0.3218; neighbours 1 Y at 2.62 Å, 5 Rb at 3.16–4.15 Å
Cl ×8 at 0.6761 0.4648 0.5342; neighbours 1 Y at 2.61 Å, 4 Rb at 3.19–3.65 Å
Cl ×8 at 0.7502 0.3874 0.3087; neighbours 1 Y at 2.64 Å, 4 Rb at 3.22–3.34 Å
Cl ×8 at 0.9385 0.9527 0.2965; neighbours 1 Y at 2.64 Å, 5 Rb at 3.21–4.06 Å
Cl ×8 at 0.5569 0.7121 0.4407; neighbours 1 Y at 2.60 Å, 4 Rb at 3.37–3.59 Å
Volume 310.0 Å³ per formula unit, formation energy -24.93 eV per formula unit

EuAlO3
Space group Pm-3m (No. 221), 5 atoms in the conventional cell
Cell: a = 3.694 Å
Eu ×1 at 0.5000 0.5000 0.5000; neighbours 12 O at 2.61 Å
Al ×1 at 0.0000 0.0000 0.0000; neighbours 6 O at 1.85 Å
O ×3 at 0.0000 0.0000 0.5000; neighbours 2 Al at 1.85 Å, 4 Eu at 2.61 Å
Volume 50.4 Å³ per formula unit, formation energy -17.39 eV per formula unit
Same arrangement of atoms: CsYbH3, NaMgF3, EuZrO3, KCrCl3


Crystal structures of Ca3Nb2N4 (±6 kJ/mol)

1) P1, 154.0 Å³ per formula unit, relative energy 33.4 kJ/mol; a = 5.286 Å, b = 7.968 Å, c = 8.290 Å, α = 118.0 °, β = 91.1 °, γ = 90.8 °
   Ca: 4 to 5 N at 2.37–3.10 Å
   Nb: 4 N at 1.87–2.36 Å
   N: 2 Nb at 1.87–2.36 Å, 3 to 4 Ca at 2.37–3.10 Å
2) P2_1/c, 153.0 Å³ per formula unit, relative energy 0.0 kJ/mol; a = 6.065 Å, b = 10.489 Å, c = 11.344 Å, β = 122.0 °
   Ca: 4 to 5 N at 2.37–3.14 Å
   Nb: 4 N at 1.90–2.30 Å, 2 Nb at 2.74–2.88 Å
   N: 2 Nb at 1.90–2.30 Å, 3 to 4 Ca at 2.37–3.14 Å


Crystal structures of CaMg6Nb (±7 meV/atom)

A) P-6m2, 180.5 Å³ per formula unit, energy above the lowest 29 meV/atom; a = 6.411 Å, c = 5.070 Å
   Ca (0.000, 0.000, 0.000): 12 Mg at 3.18–3.21 Å
   Mg (0.491, 0.509, 0.000): 8 Mg at 3.03–3.39 Å, 2 Nb at 3.08 Å, 2 Ca at 3.21 Å
   Mg (0.827, 0.173, 0.500): 8 Mg at 3.09–3.32 Å, 2 Ca at 3.18 Å, 2 Nb at 3.21 Å
   Nb (0.333, 0.667, 0.500): 12 Mg at 3.08–3.21 Å
B) P4/mmm, 182.9 Å³ per formula unit, energy above the lowest 0 meV/atom; a = 6.344 Å, c = 4.544 Å
   Ca (0.000, 0.000, 0.500): 12 Mg at 3.17–3.33 Å
   Mg (0.000, 0.500, 0.500): 2 Nb at 3.17 Å, 2 Ca at 3.17 Å, 8 Mg at 3.20 Å
   Mg (0.729, 0.271, 0.000): 8 Mg at 2.91–3.44 Å, 2 Nb at 3.06 Å, 2 Ca at 3.33 Å
   Nb (0.500, 0.500, 0.500): 12 Mg at 3.06–3.17 Å


Relaxed crystal structures (±0.7 kcal/mol per atom)

### Ca2Nd2FeNb3O14
Space group P2/c (No. 13), 44 atoms in the conventional cell
Cell: a = 7.372 Å, b = 7.285 Å, c = 12.683 Å, β = 125.11 °
Ca ×2 at 0.0000 0.5000 0.0000
Ca ×2 at 0.0000 0.7383 0.7500
Nd ×2 at 0.5000 0.2596 0.2500
Nd ×2 at 0.0000 0.0000 0.0000
Nb ×2 at 0.5000 0.5000 0.5000
Nb ×2 at 0.0000 0.7645 0.2500
Nb ×2 at 0.5000 0.7646 0.2500
Fe ×2 at 0.5000 0.0000 0.5000
O ×4 at 0.1802 0.4421 0.8746
O ×4 at 0.1791 0.7543 0.1777
O ×4 at 0.8727 0.7493 0.8753
O ×4 at 0.5702 0.7468 0.5742
O ×4 at 0.5790 0.9533 0.3745
O ×4 at 0.1731 0.9491 0.3762
O ×4 at 0.5700 0.4439 0.8729
Volume 278.6 Å³ per formula unit, formation energy -1606 kcal/mol

### Ca2Nd2FeNb3O14
Space group C2/m (No. 12), 44 atoms in the conventional cell
Cell: a = 12.553 Å, b = 7.413 Å, c = 7.257 Å, β = 124.40 °
Ca ×2 at 0.0000 0.5000 0.5000
Ca ×2 at 0.0000 0.5000 0.0000
Nd ×4 at 0.2500 0.2500 0.5000
Nb ×2 at 0.0000 0.0000 0.5000
Nb ×4 at 0.7500 0.2500 0.0000
Fe ×2 at 0.0000 0.0000 0.0000
O ×4 at 0.8198 0.5000 0.0704
O ×4 at 0.4227 0.5000 0.6689
O ×8 at 0.1243 0.1965 0.6763
O ×8 at 0.1284 0.8008 0.0783
O ×4 at 0.8727 0.5000 0.6221
Volume 278.6 Å³ per formula unit, formation energy -1603 kcal/mol

### SrCaFeNbO6
Space group F-43m (No. 216), 40 atoms in the conventional cell
Cell: a = 7.866 Å
Sr ×4 at 0.5000 0.5000 0.5000
Ca ×4 at 0.0000 0.0000 0.0000
Nb ×4 at 0.7500 0.7500 0.2500
Fe ×4 at 0.7500 0.2500 0.2500
O ×24 at 0.5011 0.7500 0.2500
Volume 121.7 Å³ per formula unit, formation energy -659 kcal/mol
Same arrangement of atoms: NaLaHfSnO6, NaNdZrTiO6, NdEuHfTiO6, NaCaBiHfO6